## Polymorphs of LiMn3O5F (calculated, ±1.5 kcal/mol)

A) P1, 99.2 Å³ per formula unit, energy above the lowest 1.1 kcal/mol; a = 4.899 Å, b = 4.971 Å, c = 5.375 Å, α = 114.8 °, β = 91.0 °, γ = 119.5 °
   Li: 4 O at 1.92–2.32 Å, 1 F at 1.93 Å
   Mn: 5 O at 1.81–2.19 Å, 1 F at 2.01–2.45 Å, 0 to 2 Mn at 2.79 Å
   O: 3 Mn at 1.81–2.19 Å, 0 to 1 Li at 1.92–2.32 Å
   F: 1 Li at 1.93 Å, 3 Mn at 2.01–2.45 Å
B) P1, 97.0 Å³ per formula unit, energy above the lowest 0.0 kcal/mol; a = 4.834 Å, b = 4.981 Å, c = 5.254 Å, α = 62.5 °, β = 89.9 °, γ = 63.4 °
   Li: 1 F at 1.88 Å, 4 O at 1.95–2.23 Å
   Mn: 5 O at 1.84–2.08 Å, 1 F at 1.93–2.44 Å, 1 to 2 Mn at 2.73–2.78 Å
   O: 3 Mn at 1.84–2.08 Å, 0 to 1 Li at 1.95–2.23 Å
   F: 1 Li at 1.88 Å, 3 Mn at 1.93–2.44 Å


## Polymorphs of LiMn3P3O12 (±3 kcal/mol)

1) P2_1, 209.9 Å³ per formula unit, energy above the lowest 5.3 kcal/mol; a = 6.641 Å, b = 11.895 Å, c = 10.684 Å, β = 95.8 °
   Li: 3 to 5 O at 2.04–2.25 Å
   Mn: 6 O at 1.88–2.52 Å
   P: 4 O at 1.50–1.57 Å
   O: 1 P at 1.50–1.57 Å, 1 to 2 Mn at 1.88–2.52 Å, 0 to 1 Li at 2.04–2.25 Å
2) C2/c, 211.1 Å³ per formula unit, energy above the lowest 0.0 kcal/mol; a = 12.124 Å, b = 11.921 Å, c = 6.575 Å, β = 117.3 °
   Li: 4 O at 2.14–2.17 Å
   Mn: 6 O at 1.86–2.29 Å
   P: 4 O at 1.52–1.57 Å
   O: 1 P at 1.52–1.57 Å, 1 to 2 Mn at 1.86–2.29 Å, 0 to 1 Li at 2.14–2.17 Å
3) P1, 212.8 Å³ per formula unit, energy above the lowest 0.7 kcal/mol; a = 8.502 Å, b = 8.926 Å, c = 12.318 Å, α = 104.9 °, β = 100.5 °, γ = 103.0 °
   Li: 3 to 5 O at 1.85–2.46 Å
   Mn: 6 O at 1.86–2.41 Å
   P: 4 O at 1.50–1.57 Å
   O: 1 P at 1.50–1.57 Å, 1 to 2 Mn at 1.86–2.41 Å, 0 to 1 Li at 1.85–2.46 Å


## Polymorphs of LiMn3P6O20 (±5 kcal/mol)

A) P2_1, 389.3 Å³ per formula unit, energy above the lowest 7.6 kcal/mol
   Li: 3 O at 1.93–1.97 Å
   Mn: 5 to 6 O at 1.87–2.43 Å
   P: 4 O at 1.46–1.62 Å
   O: 1 to 2 P at 1.46–1.62 Å, 0 to 1 Li at 1.93–1.97 Å, 0 to 2 Mn at 1.87–2.43 Å

B) Cc, 402.2 Å³ per formula unit, energy above the lowest 0.0 kcal/mol
   Li: 4 O at 1.93–2.10 Å
   Mn: 5 to 6 O at 1.87–2.31 Å
   P: 4 O at 1.47–1.63 Å
   O: 1 to 2 P at 1.47–1.63 Å, 0 to 1 Li at 1.93–2.10 Å, 0 to 2 Mn at 1.87–2.31 Å